Crystal structure (computed, machine-learned potential, ±0.03 eV/atom)

Na2VBPO7
Space group P-1 (No. 2), 48 atoms in the conventional cell
Cell: a = 8.259 Å, b = 8.285 Å, c = 8.992 Å, α = 91.53 °, β = 91.50 °, γ = 100.22 °
Na ×2 at 0.6127 0.6206 0.7718; neighbours 6 O at 2.15–2.94 Å
Na ×2 at 0.1142 0.1181 0.7834; neighbours 6 O at 2.18–3.00 Å
Na ×2 at 0.8725 0.3707 0.7800; neighbours 6 O at 2.16–2.96 Å
Na ×2 at 0.3669 0.8644 0.7823; neighbours 6 O at 2.16–3.04 Å
V ×2 at 0.5156 0.2643 0.6658; neighbours 6 O at 1.83–2.07 Å
V ×2 at 0.0127 0.7641 0.6578; neighbours 6 O at 1.74–1.99 Å
B ×2 at 0.9936 0.7451 0.9224; neighbours 3 O at 1.29–1.52 Å
B ×2 at 0.4833 0.2356 0.9228; neighbours 3 O at 1.29–1.44 Å
P ×2 at 0.2371 0.4864 0.5642; neighbours 4 O at 1.52–1.55 Å
P ×2 at 0.7386 0.9906 0.5602; neighbours 4 O at 1.53–1.54 Å
O ×2 at 0.0379 0.2911 0.9419; neighbours 1 B at 1.29 Å, 2 Na at 2.16 Å
O ×2 at 0.5370 0.7818 0.9366; neighbours 1 B at 1.29 Å, 2 Na at 2.15 Å
O ×2 at 0.1052 0.8570 0.8524; neighbours 1 B at 1.36 Å, 1 V at 1.97 Å, 2 Na at 2.26 Å
O ×2 at 0.6005 0.3510 0.8479; neighbours 1 B at 1.43 Å, 1 V at 1.84 Å, 2 Na at 2.32–2.34 Å
O ×2 at 0.8956 0.6522 0.7910; neighbours 1 B at 1.52 Å, 1 V at 1.74 Å, 2 Na at 2.31 Å
O ×2 at 0.3915 0.1417 0.8016; neighbours 1 B at 1.44 Å, 1 V at 1.83 Å, 2 Na at 2.27 Å
O ×2 at 0.6930 0.4432 0.5800; neighbours 1 P at 1.52 Å, 1 V at 2.07 Å, 2 Na at 2.42–2.45 Å
O ×2 at 0.1913 0.9327 0.5832; neighbours 1 P at 1.53 Å, 1 V at 1.99 Å, 2 Na at 2.42–2.50 Å
O ×2 at 0.0929 0.3427 0.5293; neighbours 1 P at 1.55 Å, 1 V at 1.99 Å, 2 Na at 2.96–3.00 Å
O ×2 at 0.5979 0.8460 0.5267; neighbours 1 P at 1.53 Å, 1 V at 2.06 Å, 2 Na at 2.94–3.04 Å
O ×2 at 0.3731 0.4232 0.6542; neighbours 1 P at 1.54 Å, 1 V at 1.92 Å, 1 Na at 2.52 Å
O ×2 at 0.8774 0.9382 0.6527; neighbours 1 P at 1.53 Å, 1 V at 1.98 Å, 1 Na at 2.49 Å
O ×2 at 0.1799 0.6190 0.6603; neighbours 1 P at 1.53 Å, 1 V at 1.99 Å, 1 Na at 2.53 Å
O ×2 at 0.6751 0.1249 0.6527; neighbours 1 P at 1.54 Å, 1 V at 1.90 Å, 1 Na at 2.59 Å
Volume 151.3 Å³ per formula unit, formation energy -2.454 eV/atom


Crystal structures (±0.03 eV per atom)

Li2V2Si2O9
Space group Pbcn (No. 60), 60 atoms in the conventional cell
Cell: a = 8.224 Å, b = 5.187 Å, c = 13.890 Å
Li ×8 at 0.4648 0.5857 0.6599
V ×8 at 0.8401 0.5843 0.6732
Si ×8 at 0.3452 0.2372 0.5266
O ×8 at 0.2742 0.5115 0.5669
O ×8 at 0.9796 0.7176 0.5755
O ×8 at 0.8474 0.2548 0.5900
O ×8 at 0.6728 0.4168 0.7298
O ×4 at 0.5000 0.9451 0.7500
Volume 148.1 Å³ per formula unit, formation energy -41.34 eV per formula unit

---

LiSn2P3O12
Space group P-1 (No. 2), 72 atoms in the conventional cell
Cell: a = 8.381 Å, b = 8.942 Å, c = 14.473 Å, α = 105.70 °, β = 90.13 °, γ = 117.79 °
Li ×2 at 0.2884 0.8813 0.3511
Li ×2 at 0.1419 0.0779 0.9076
Sn ×2 at 0.2109 0.4299 0.0705
Sn ×2 at 0.2827 0.5687 0.4317
Sn ×2 at 0.4743 0.9426 0.8231
Sn ×2 at 0.0327 0.0520 0.6743
P ×2 at 0.0150 0.7464 0.4797
P ×2 at 0.0230 0.7527 0.7710
P ×2 at 0.0894 0.7515 0.1274
P ×2 at 0.5145 0.7466 0.2691
P ×2 at 0.5219 0.7527 0.9845
P ×2 at 0.5871 0.7533 0.6243
O ×2 at 0.0923 0.8826 0.5806
O ×2 at 0.0622 0.7985 0.2344
O ×2 at 0.0798 0.5711 0.0993
O ×2 at 0.1763 0.7347 0.4331
O ×2 at 0.2668 0.8937 0.1093
O ×2 at 0.2162 0.7895 0.7566
O ×2 at 0.0103 0.2596 0.1265
O ×2 at 0.1108 0.4143 0.3062
O ×2 at 0.1188 0.4355 0.5140
O ×2 at 0.0658 0.2593 0.9362
O ×2 at 0.9984 0.0831 0.2282
O ×2 at 0.0778 0.1993 0.5852
O ×2 at 0.4697 0.8945 0.2635
O ×2 at 0.4347 0.8053 0.9168
O ×2 at 0.4365 0.7408 0.5587
O ×2 at 0.3801 0.5763 0.9940
O ×2 at 0.3920 0.5732 0.1912
O ×2 at 0.4768 0.7291 0.3694
O ×2 at 0.5536 0.7904 0.7297
O ×2 at 0.6063 0.8972 0.0850
O ×2 at 0.3088 0.2566 0.0498
O ×2 at 0.2889 0.2039 0.7440
O ×2 at 0.3991 0.4145 0.4059
O ×2 at 0.2366 0.0849 0.3851
Volume 228.3 Å³ per formula unit, formation energy -42.97 eV per formula unit